## Solid-state reactions, energies at 0 K (calculated)

Zn3N2 + 2 AlI3 -> 3 ZnI2 + 2 AlN   -6.75 ± 0.4 eV
3 CdI2 + Nd2Te3 -> 3 CdTe + 2 NdI3   -0.49 ± 0.4 eV
Rb2S + CaI2 -> 2 RbI + CaS   -2.63 ± 0.14 eV
2 K3N + 3 BeS -> 3 K2S + Be3N2   -13.35 ± 0.5 eV
3 K2O + Sc2S3 -> 3 K2S + Sc2O3   -9.25 ± 0.3 eV
2 YI3 + La2Te3 -> Y2Te3 + 2 LaI3   -0.14 ± 0.4 eV

---

## Zn3N2 polymorphs (±3 kJ/mol)

a) Ia-3, 57.7 Å³ per formula unit, relative energy 0.0 kJ/mol
   Zn: 4 N at 2.00–2.25 Å
   N: 6 Zn at 2.00–2.25 Å
   N: 6 Zn at 2.11 Å

b) P6_3/mmc, 58.6 Å³ per formula unit, relative energy 7.1 kJ/mol
   Zn: 4 N at 2.03–2.16 Å
   Zn: 3 N at 1.95 Å
   N: 5 Zn at 1.95–2.03 Å
   N: 6 Zn at 2.16 Å

---

## ZnM3N (Cmcm), M = Ti, Zr and Hf (±1.2 kcal/mol per atom)

ZnTi3N: a 3.065 Å; b 10.643 Å; c 8.308 Å; volume per formula unit 67.8 Å³; energy of formation -105 kcal/mol. ZnZr3N: a 3.344 Å; b 11.403 Å; c 8.874 Å; volume per formula unit 84.6 Å³; energy of formation -112 kcal/mol. ZnHf3N: a 3.309 Å; b 11.216 Å; c 8.776 Å; volume per formula unit 81.4 Å³; energy of formation -109 kcal/mol.